# Relaxed crystal structures (computed, machine-learned potential, ±5 kJ/mol per atom)

### MgZnLa2MnO6
Space group P1 (No. 1), 11 atoms in the conventional cell
Cell: a = 5.654 Å, b = 5.669 Å, c = 6.470 Å, α = 64.11 °, β = 89.94 °, γ = 60.10 °
La ×1 at 0.7888 0.4237 0.3664
La ×1 at 0.3261 0.3499 0.9748
Mg ×1 at 0.1384 0.7253 0.4169
Mn ×1 at 0.9780 0.0467 0.9260
Zn ×1 at 0.5516 0.8965 0.6563
O ×1 at 0.7731 0.8871 0.1793
O ×1 at 0.0638 0.1631 0.1775
O ×1 at 0.3399 0.5940 0.1802
O ×1 at 0.2133 0.2384 0.6657
O ×1 at 0.5422 0.5543 0.6615
O ×1 at 0.9037 0.8829 0.6644
Volume 155.4 Å³ per formula unit, formation energy -2959 kJ/mol

---

### MgLaMnS4
Space group C2/c (No. 15), 28 atoms in the conventional cell
Cell: a = 10.662 Å, b = 10.679 Å, c = 7.801 Å, β = 131.89 °
La ×4 at 0.7500 0.7500 0.0000
Mg ×4 at 0.0000 0.6344 0.7500
Mn ×4 at 0.0000 0.0000 0.5000
S ×8 at 0.7266 0.5129 0.4958
S ×8 at 0.4828 0.7241 0.9880
Volume 165.3 Å³ per formula unit, formation energy -1002 kJ/mol

---

### Mg2LaMn3S8
Space group R-3m (No. 166), 42 atoms in the conventional cell
Cell: a = 7.351 Å, c = 18.943 Å
La ×3 at 0.6667 0.3333 0.8333
Mg ×6 at 0.0000 0.0000 0.8795
Mn ×9 at 0.8333 0.6667 0.6667
S ×6 at 0.0000 0.0000 0.7506
S ×18 at 0.5074 0.0147 0.7308
Volume 295.5 Å³ per formula unit, formation energy -1661 kJ/mol

---

### Mg6LaMo
Space group Amm2 (No. 38), 16 atoms in the conventional cell
Cell: a = 5.002 Å, b = 6.355 Å, c = 11.462 Å
La ×2 at 0.0000 0.5000 0.2999
Mg ×4 at 0.0000 0.2558 0.0703
Mg ×2 at 0.0000 0.0000 0.3361
Mg ×4 at 0.5000 0.7558 0.4314
Mg ×2 at 0.5000 0.0000 0.1769
Mo ×2 at 0.5000 0.5000 0.1840
Volume 182.2 Å³ per formula unit, formation energy 202 kJ/mol